## Relaxed crystal structure (computed, from a machine-learned potential, ±0.03 eV/atom)

Ba2MgCuO3
Space group Imm2 (No. 44), 14 atoms in the conventional cell
Cell: a = 3.490 Å, b = 3.664 Å, c = 18.511 Å
Ba ×2 at 0.5000 0.5000 0.1098; neighbours 6 O at 2.68–2.94 Å
Ba ×2 at 0.0000 0.0000 0.3884; neighbours 6 O at 2.70–2.91 Å
Mg ×2 at 0.0000 0.5000 0.2508; neighbours 4 O at 2.07–2.15 Å
Cu ×2 at 0.5000 0.5000 0.4993; neighbours 2 O at 1.83 Å
O ×2 at 0.0000 0.5000 0.0001; neighbours 2 Cu at 1.83 Å, 4 Ba at 2.68–2.70 Å
O ×2 at 0.5000 0.5000 0.3110; neighbours 2 Mg at 2.07 Å, 4 Ba at 2.91 Å
O ×2 at 0.0000 0.0000 0.1903; neighbours 2 Mg at 2.15 Å, 4 Ba at 2.94 Å
Volume 118.4 Å³ per formula unit, formation energy −1.945 eV/atom